## Relaxed crystal structure (computed, ±0.05 eV per atom)

PbH3
Space group I4mm (No. 107), 8 atoms in the conventional cell
Cell: a = 3.897 Å, c = 7.786 Å
H ×4; neighbours 2 Pb at 1.98 Å
H ×2; neighbours 1 Pb at 1.79 Å
Pb ×2; neighbours 5 H at 1.79–1.98 Å
Volume 59.1 Å³ per formula unit, formation energy 2.61 eV per formula unit